## Crystal structures (calculated, from a machine-learned potential, ±0.05 eV per atom)

### YHoIn2
Space group Fm-3m (No. 225), 16 atoms in the conventional cell
Cell: a = 7.420 Å
Y ×4; neighbours 8 In at 3.21 Å, 6 Ho at 3.71 Å
Ho ×4; neighbours 8 In at 3.21 Å, 6 Y at 3.71 Å
In ×8; neighbours 4 Y at 3.21 Å, 4 Ho at 3.21 Å
Volume 102.1 Å³ per formula unit, formation energy -2.35 eV per formula unit
Same arrangement of atoms: Be2PdPt, YbCdHg2, YbDyCd2, NdSmZn2

### BaTe
Space group Pm-3m (No. 221), 2 atoms in the conventional cell
Cell: a = 4.173 Å
Ba ×1; neighbours 8 Te at 3.61 Å, 6 Ba at 4.17 Å
Te ×1; neighbours 8 Ba at 3.61 Å
Volume 72.7 Å³ per formula unit, formation energy -3.92 eV per formula unit
Same arrangement of atoms: ScNi, MgAl, ScZn, SmAg

### Ho2CoSi2
Space group C2/m (No. 12), 20 atoms in the conventional cell
Cell: a = 10.320 Å, b = 4.108 Å, c = 9.865 Å, β = 119.04 °
Ho ×4; neighbours 7 Si at 2.84–3.26 Å, 4 Co at 2.91–3.07 Å, 7 Ho at 3.42–4.11 Å
Ho ×4; neighbours 6 Si at 2.84–3.08 Å, 2 Co at 3.24 Å, 9 Ho at 3.39–4.11 Å
Co ×4; neighbours 4 Si at 2.34–2.49 Å, 6 Ho at 2.91–3.24 Å, 2 Co at 3.03 Å
Si ×4; neighbours 3 Co at 2.34–2.37 Å, 6 Ho at 2.84–3.26 Å
Si ×4; neighbours 1 Co at 2.49 Å, 1 Si at 2.51 Å, 7 Ho at 2.84–3.08 Å
Volume 91.4 Å³ per formula unit, formation energy -4.09 eV per formula unit

### DyN3O15
Space group P1 (No. 1), 38 atoms in the conventional cell
Cell: a = 3.879 Å, b = 10.437 Å, c = 13.905 Å, α = 108.80 °, β = 90.67 °, γ = 99.77 °
Dy ×1; neighbours 9 O at 2.22–3.02 Å
Dy ×1; neighbours 9 O at 2.22–3.01 Å
N ×1; neighbours 3 O at 1.18–1.43 Å
N ×1; neighbours 3 O at 1.18–1.43 Å
N ×1; neighbours 3 O at 1.18–1.45 Å
N ×1; neighbours 3 O at 1.18–1.46 Å
N ×1; neighbours 2 O at 1.19 Å
N ×1; neighbours 2 O at 1.19 Å
O ×1; neighbours 2 O at 1.47 Å
O ×1; neighbours 2 O at 1.47 Å
O ×1; neighbours 1 O at 1.41 Å, 2 Dy at 2.38–2.50 Å
O ×1; neighbours 1 O at 1.41 Å, 2 Dy at 2.37–2.50 Å
O ×1; neighbours 1 O at 1.42 Å, 1 N at 1.46 Å, 2 Dy at 2.49–3.02 Å
O ×1; neighbours 1 O at 1.42 Å, 1 N at 1.45 Å, 2 Dy at 2.50–3.01 Å
O ×1; neighbours 1 N at 1.19 Å
O ×1; neighbours 1 N at 1.19 Å
O ×1; neighbours 1 O at 1.41 Å, 1 N at 1.43 Å
O ×1; neighbours 1 O at 1.41 Å, 1 N at 1.43 Å
O ×1; neighbours 1 N at 1.20 Å
O ×1; neighbours 1 N at 1.20 Å
O ×1; neighbours 1 N at 1.18 Å
O ×1; neighbours 1 N at 1.18 Å
O ×1; neighbours 1 O at 1.21 Å
O ×1; neighbours 1 O at 1.21 Å
O ×1; neighbours 1 N at 1.22 Å, 1 Dy at 2.56 Å
O ×1; neighbours 1 N at 1.22 Å, 1 Dy at 2.56 Å
O ×1; neighbours 1 N at 1.22 Å, 1 Dy at 2.46 Å
O ×1; neighbours 1 N at 1.22 Å, 1 Dy at 2.46 Å
O ×1; neighbours 1 N at 1.18 Å
O ×1; neighbours 1 N at 1.18 Å
O ×1; neighbours 2 O at 1.47 Å
O ×1; neighbours 2 O at 1.47 Å
O ×1; neighbours 2 Dy at 2.22–2.28 Å
O ×1; neighbours 2 Dy at 2.22–2.28 Å
O ×1; neighbours 1 O at 1.42 Å, 1 Dy at 2.28 Å
O ×1; neighbours 1 O at 1.42 Å, 1 Dy at 2.28 Å
O ×1; neighbours 1 O at 1.21 Å
O ×1; neighbours 1 O at 1.21 Å
Volume 261.9 Å³ per formula unit, formation energy -5.24 eV per formula unit

### SrHfN2
Space group P4/nmm (No. 129), 8 atoms in the conventional cell
Cell: a = 4.018 Å, c = 8.237 Å
Sr ×2; neighbours 5 N at 2.53–2.85 Å
Hf ×2; neighbours 5 N at 2.00–2.15 Å
N ×2; neighbours 4 Hf at 2.15 Å
N ×2; neighbours 1 Hf at 2.00 Å, 5 Sr at 2.53–2.85 Å
Volume 66.5 Å³ per formula unit, formation energy -6.02 eV per formula unit
Same arrangement of atoms: PbHfN2, CaGeN2, PbGeN2, SrSnN2

### BaMgP2O7
Space group P2_1/c (No. 14), 44 atoms in the conventional cell
Cell: a = 5.467 Å, b = 8.526 Å, c = 13.591 Å, β = 112.21 °
Ba ×4; neighbours 10 O at 2.69–3.26 Å
Mg ×4; neighbours 6 O at 1.98–2.40 Å
P ×4; neighbours 4 O at 1.51–1.62 Å
P ×4; neighbours 4 O at 1.50–1.60 Å
O ×4; neighbours 1 P at 1.52 Å, 1 Mg at 2.40 Å, 2 Ba at 2.69–2.74 Å
O ×4; neighbours 1 P at 1.51 Å, 1 Mg at 2.00 Å, 1 Ba at 2.81 Å
O ×4; neighbours 1 P at 1.50 Å, 1 Mg at 1.98 Å, 1 Ba at 2.85 Å
O ×4; neighbours 1 P at 1.51 Å, 1 Mg at 2.05 Å, 2 Ba at 2.91–3.26 Å
O ×4; neighbours 2 P at 1.60–1.62 Å
O ×4; neighbours 1 P at 1.53 Å, 1 Mg at 2.15 Å, 2 Ba at 2.70–2.78 Å
O ×4; neighbours 1 P at 1.52 Å, 1 Mg at 2.07 Å, 2 Ba at 2.85–3.19 Å
Volume 146.6 Å³ per formula unit, formation energy -33.50 eV per formula unit


## Crystal structures (±1.2 kcal/mol per atom)

### PdPtAl2
Space group Cm (No. 8), 8 atoms in the conventional cell
Cell: a = 9.049 Å, b = 3.086 Å, c = 4.253 Å, β = 106.00 °
Al ×2 at 0.5056 0.5000 0.5604; neighbours 3 Pt at 2.57–2.58 Å, 4 Pd at 2.62–2.64 Å, 4 Al at 2.89–3.01 Å
Al ×2 at 0.7455 0.5000 0.1912; neighbours 3 Pd at 2.57 Å, 4 Pt at 2.61–2.65 Å, 4 Al at 2.89–3.01 Å
Pd ×2 at 0.5074 0.0000 0.0647; neighbours 7 Al at 2.57–2.64 Å, 4 Pt at 2.89–3.00 Å, 2 Pd at 3.09 Å
Pt ×2 at 0.7415 0.0000 0.6837; neighbours 7 Al at 2.57–2.65 Å, 4 Pd at 2.89–3.00 Å, 2 Pt at 3.09 Å
Volume 57.1 Å³ per formula unit, formation energy -87 kcal/mol

---

### NbS2
Space group P6_3/mmc (No. 194), 6 atoms in the conventional cell
Cell: a = 3.348 Å, c = 12.822 Å
Nb ×2 at 0.0000 0.0000 0.5000; neighbours 6 S at 2.47 Å
S ×4 at 0.6667 0.3333 0.3804; neighbours 3 Nb at 2.47 Å
Volume 62.2 Å³ per formula unit, formation energy -75 kcal/mol